Crystal structures (calculated, ±0.7 kcal/mol per atom)

### CuHo3GeS7
Space group P6_3 (No. 173), 24 atoms in the conventional cell
Cell: a = 9.759 Å, c = 5.752 Å
Ho ×6 at 0.7755 0.1344 0.2480; neighbours 8 S at 2.72–3.20 Å
Cu ×2 at 0.0000 0.0000 0.1838; neighbours 3 S at 2.24 Å
Ge ×2 at 0.3333 0.6667 0.3302; neighbours 4 S at 2.18–2.22 Å
S ×6 at 0.8989 0.7380 0.7110; neighbours 1 Cu at 2.24 Å, 4 Ho at 2.72–3.20 Å
S ×2 at 0.3333 0.6667 0.9513; neighbours 1 Ge at 2.18 Å, 3 Ho at 2.89 Å
S ×6 at 0.5198 0.0973 0.9906; neighbours 1 Ge at 2.22 Å, 3 Ho at 2.77–2.97 Å
Volume 237.2 Å³ per formula unit, formation energy -474 kcal/mol

### CuGeI3
Space group P1 (No. 1), 5 atoms in the conventional cell
Cell: a = 4.164 Å, b = 6.029 Å, c = 7.211 Å, α = 111.80 °, β = 106.72 °, γ = 90.14 °
Cu ×1 at 0.1684 0.9436 0.9232; neighbours 4 I at 2.58–2.65 Å
Ge ×1 at 0.3457 0.4395 0.2891; neighbours 3 I at 2.74–2.92 Å
I ×1 at 0.0077 0.5362 0.6060; neighbours 1 Cu at 2.58 Å, 2 Ge at 2.90–2.92 Å
I ×1 at 0.3455 0.8903 0.2826; neighbours 1 Cu at 2.62 Å, 1 Ge at 2.74 Å
I ×1 at 0.6686 0.2144 0.9231; neighbours 2 Cu at 2.64 Å
Volume 159.8 Å³ per formula unit, formation energy -31 kcal/mol

* * *

Crystal structure

### CuGeI3
Space group R3c (No. 161), 30 atoms in the conventional cell
Cell: a = 7.346 Å, c = 21.181 Å
Cu ×6 at 0.6667 0.3333 0.0750; neighbours 3 I at 2.54 Å
Ge ×6 at 0.3333 0.6667 0.1785; neighbours 3 I at 2.81 Å
I ×18 at 0.0019 0.6561 0.2480; neighbours 1 Cu at 2.54 Å, 1 Ge at 2.81 Å
Volume 165.0 Å³ per formula unit, formation energy −30 kcal/mol